## Mixtures of solids and their lowest-energy products at 0 K (calculated, machine-learned potential)

2 ZrBr4 + Fe → FeBr2 + 2 ZrBr3   -0.51 ± 0.2 eV
PCl3 + Pr → P + PrCl3   -7.48 ± 0.1 eV
HgCl2 + SbCl3: no products of lower energy found
2 CuBr2 + SnBr2 → 2 CuBr + SnBr4   -0.80 ± 0.07 eV
TcBr4 + AuBr3: no products of lower energy found
ThBr4 + HfBr4: no products of lower energy found
BaTe + Tl: no products of lower energy found
IrCl3 + Ce → Ir + CeCl3   -8.31 ± 0.1 eV
PBr5 + TbBr3: no products of lower energy found
Gd2S3 + BeS: no products of lower energy found


PbO2 + 2 Zn → Pb + 2 ZnO
Formation energies (kJ/mol): PbO2 -271.6; Zn 0.0; Pb 0.0; ZnO -352.3.
ΔE = 1×(0.0) + 2×(-352.3) − 1×(-271.6) − 2×(0.0) ≈ -433 ± 10 kJ/mol

3 AgF + 3 XeF6 → 2 AgF2 + 2 XeF4 + AgXeF9
Formation energies (kJ/mol): AgF -204.1; XeF6 -335.3; AgF2 -322.4; XeF4 -262.5; AgXeF9 -712.7.
ΔE = 2×(-322.4) + 2×(-262.5) + 1×(-712.7) − 3×(-204.1) − 3×(-335.3) ≈ -264 ± 19 kJ/mol

TiO2 + WO2: no products of lower energy found

NbF5 + EuF3: no products of lower energy found


12 CrTe3 + 24 Sm ⟶ 9 Cr + Cr3Te4 + 8 Sm3Te4   -8715 ± 150 kJ/mol
ErF3 + CrF3: no products of lower energy found
RhBr3 + 4 Tc ⟶ TcBr3 + Tc3Rh   -32 ± 15 kJ/mol
HfCl4 + Tl: no products of lower energy found
Sc2Te3 + 6 Cs ⟶ 2 Sc + 3 Cs2Te   -373 ± 40 kJ/mol
8 FeSe + 4 PdSe ⟶ FePd + FePd3 + 6 FeSe2   -76 ± 70 kJ/mol
3 SiTe2 + 4 Sc ⟶ 3 Si + 2 Sc2Te3   -1403 ± 50 kJ/mol
RbI + Fe: no products of lower energy found
Yb2Se3 + CeSe2: no products of lower energy found
Rh2O3 + ZnO ⟶ ZnRh2O4   -39 ± 11 kJ/mol


Pr2S3 + Rb2S -> 2 RbPrS2   -28 ± 4 kcal/mol
Au2O3 + Ag2O -> 2 AgAuO2   -14 ± 3 kcal/mol
Sm2Se3 + Ga2Se3: no products of lower energy found
SrTe + Eu: no products of lower energy found
SnTe + 2 PtTe -> PtTe2 + PtSnTe   -24 ± 4 kcal/mol
BiBr3 + FeBr3: no products of lower energy found
AgI + MgI2: no products of lower energy found
SnS + NiS: no products of lower energy found
CaTe + Ho2Te3: no products of lower energy found
CaTe + Nd: no products of lower energy found


PtS + SiS2: no products of lower energy found
Rb2S + Cd: no products of lower energy found
Tb2Se3 + HfSe2: no products of lower energy found
AcBr3 + OsBr4: no products of lower energy found
Li2O + Cs: no products of lower energy found
HoF3 + RuF3: no products of lower energy found


BaTe + Sm: no products of lower energy found
SrCl2 + OsCl4: no products of lower energy found